# CeTh3O8 polymorphs (computed, ±7 meV/atom)

a) Cmmm, 168.6 Å³ per formula unit, relative energy 3 meV/atom; a = 7.811 Å, b = 11.050 Å, c = 3.907 Å
   Ce (0.000, 0.000, 0.000): 8 O at 2.36 Å
   Th (0.750, 0.750, 0.500): 8 O at 2.39–2.41 Å
   Th (0.000, 0.500, 0.000): 8 O at 2.39 Å
   O (0.000, 0.375, 0.500): 4 Th at 2.39 Å
   O (0.247, 0.124, 0.000): 1 Ce at 2.36 Å, 3 Th at 2.40 Å
   O (0.000, 0.122, 0.500): 2 Ce at 2.37 Å, 2 Th at 2.41 Å
b) R-3m, 168.6 Å³ per formula unit, relative energy 0 meV/atom; a = 3.910 Å, c = 38.216 Å
   Ce (0.667, 0.333, 0.333): 8 O at 2.32–2.38 Å
   Th (0.667, 0.333, 0.082): 8 O at 2.38–2.43 Å
   Th (0.333, 0.667, 0.167): 8 O at 2.40–2.43 Å
   O (0.000, 0.000, 0.188): 4 Th at 2.40–2.43 Å
   O (0.667, 0.333, 0.273): 1 Ce at 2.32 Å, 3 Th at 2.40 Å
   O (0.667, 0.333, 0.020): 3 Ce at 2.38 Å, 1 Th at 2.38 Å
   O (0.333, 0.667, 0.103): 4 Th at 2.40–2.43 Å

---

# CeTi2O6 polymorphs (±1.4 kcal/mol)

1) C2/c, 103.2 Å³ per formula unit, energy above the lowest 5.0 kcal/mol
   Ce: 8 O at 2.22–2.58 Å
   Ti: 6 O at 1.87–2.04 Å
   O: 2 Ti at 1.87–2.01 Å, 1 Ce at 2.22 Å
   O: 2 Ti at 1.89–1.93 Å, 1 Ce at 2.45 Å
   O: 2 Ti at 1.98–2.04 Å, 2 Ce at 2.27–2.58 Å

2) C2/m, 109.8 Å³ per formula unit, energy above the lowest 0.0 kcal/mol
   Ce: 8 O at 2.24–2.75 Å
   Ti: 6 O at 1.85–2.10 Å
   O: 2 Ti at 1.85–2.05 Å, 1 Ce at 2.24 Å
   O: 1 Ti at 1.87 Å, 2 Ce at 2.27 Å
   O: 3 Ti at 1.94–2.10 Å, 1 Ce at 2.75 Å

---

# CeTmS3 polymorphs (±3 kJ/mol)

A) P2_1/m, 112.8 Å³ per formula unit, relative energy 1.7 kJ/mol; a = 10.917 Å, b = 3.947 Å, c = 21.364 Å, β = 101.4 °
   Ce: 8 S at 2.83–3.46 Å
   Tm: 6 to 7 S at 2.58–2.89 Å
   S: 1 to 4 Tm at 2.58–2.89 Å, 1 to 4 Ce at 2.83–3.46 Å
B) Pnma, 113.4 Å³ per formula unit, relative energy 0.0 kJ/mol; a = 16.329 Å, b = 3.945 Å, c = 21.130 Å
   Ce: 8 S at 2.83–3.58 Å
   Tm: 6 to 7 S at 2.59–2.81 Å
   S: 1 to 3 Tm at 2.59–2.81 Å, 2 to 4 Ce at 2.83–3.58 Å

---

# CeU2O6 polymorphs (±6 kJ/mol)

A) I4/mmm, 119.3 Å³ per formula unit, relative energy 1.0 kJ/mol; a = 3.830 Å, c = 16.270 Å
   Ce (0.500, 0.500, 0.500): 8 O at 2.37 Å
   U (0.500, 0.500, 0.834): 8 O at 2.32–2.36 Å
   O (0.000, 0.500, 0.914): 2 U at 2.32 Å, 2 Ce at 2.37 Å
   O (0.500, 0.000, 0.750): 4 U at 2.36 Å

B) P-3m1, 120.2 Å³ per formula unit, relative energy 0.0 kJ/mol; a = 3.861 Å, c = 9.311 Å
   Ce (0.000, 0.000, 0.500): 8 O at 2.41–2.48 Å
   U (0.333, 0.667, 0.166): 8 O at 2.19–2.37 Å
   O (0.000, 0.000, 0.767): 3 U at 2.32 Å, 1 Ce at 2.48 Å
   O (0.333, 0.667, 0.402): 1 U at 2.19 Å, 3 Ce at 2.41 Å
   O (0.667, 0.333, 0.080): 4 U at 2.30–2.37 Å

---

# CeUN2 polymorphs (±3 kJ/mol)

A) R-3m, 60.9 Å³ per formula unit, relative energy 0.0 kJ/mol; a = 3.496 Å, c = 17.271 Å
   Ce (0.667, 0.333, 0.333): 6 N at 2.58 Å
   U (0.333, 0.667, 0.167): 6 N at 2.39 Å
   N (0.000, 0.000, 0.241): 3 U at 2.39 Å, 3 Ce at 2.58 Å

B) P4/mmm, 59.9 Å³ per formula unit, relative energy 16.4 kJ/mol; a = 3.486 Å, c = 4.926 Å
   Ce (0.500, 0.500, 0.500): 6 N at 2.46 Å
   U (0.000, 0.000, 0.000): 6 N at 2.46 Å
   N (0.000, 0.000, 0.500): 2 U at 2.46 Å, 4 Ce at 2.47 Å
   N (0.500, 0.500, 0.000): 2 Ce at 2.46 Å, 4 U at 2.47 Å

---

# CeUO4 polymorphs (±0.9 kcal/mol)

1) R-3m, 80.4 Å³ per formula unit, relative energy 0.0 kcal/mol
   Ce: 8 O at 2.42–2.46 Å
   U: 8 O at 2.16–2.32 Å
   O: 1 U at 2.16 Å, 3 Ce at 2.42 Å
   O: 3 U at 2.32 Å, 1 Ce at 2.46 Å
2) P4/mmm, 79.1 Å³ per formula unit, relative energy 0.5 kcal/mol
   Ce: 8 O at 2.35 Å
   U: 8 O at 2.33 Å
   O: 2 U at 2.33 Å, 2 Ce at 2.35 Å